Lowest-energy products of mixtures of solids, 0 K (computed)

SrTe + Ce2Te3: no products of lower energy found

LaBr3 + Ga: no products of lower energy found

CaF2 + AsF3: no products of lower energy found

* * *

2 Sb2O3 + 3 Hf = 4 Sb + 3 HfO2
Formation energies (kcal/mol): Sb2O3 −170.8; Hf 0.0; Sb 0.0; HfO2 −268.2.
ΔE = 4×(0.0) + 3×(−268.2) − 2×(−170.8) − 3×(0.0) ≈ −463 ± 6 kcal/mol

Tc2O7 + Cr2O3: no products of lower energy found

RhI3 + Y = Rh + YI3
Formation energies (kcal/mol): RhI3 −31; Y 0; Rh 0; YI3 −151.
ΔE = 1×(0) + 1×(−151) − 1×(−31) − 1×(0) = −120 ± 2 kcal/mol

* * *

MnS + Y2S3: no products of lower energy found
SrO + Mn: no products of lower energy found
La2S3 + Fe: no products of lower energy found
ThCl4 + Zn: no products of lower energy found
Bi2Te3 + UTe3: no products of lower energy found
CoF3 + DyF3: no products of lower energy found
As2Te3 + 6 Na -> 2 As + 3 Na2Te   -961 ± 40 kJ/mol
AsF5 + AlF3: no products of lower energy found

* * *

Dy2S3 + 2 Gd ⟶ Dy + DyS + 2 GdS   -1.77 ± 0.2 eV
NdCl3 + OsCl4: no products of lower energy found